## Relaxed crystal structures (calculated, from a machine-learned potential, ±0.05 eV/atom)

### Li6Hf2O7
Space group P2_1/c (No. 14), 30 atoms in the conventional cell
Cell: a = 5.295 Å, b = 5.989 Å, c = 10.255 Å, β = 110.04 °
Li ×4 at 0.7928 0.2799 0.1439; neighbours 5 O at 1.96–2.19 Å
Li ×4 at 0.7835 0.7329 0.1388; neighbours 5 O at 2.00–2.19 Å
Li ×4 at 0.1575 0.9939 0.1227; neighbours 4 O at 1.89–2.14 Å
Hf ×4 at 0.2702 0.5057 0.1336; neighbours 6 O at 2.02–2.15 Å
O ×2 at 0.5000 0.5000 0.0000; neighbours 2 Hf at 2.12 Å, 4 Li at 2.18 Å
O ×4 at 0.0099 0.2662 0.0034; neighbours 4 Li at 2.02–2.13 Å, 2 Hf at 2.12–2.15 Å
O ×4 at 0.9589 0.0066 0.2443; neighbours 5 Li at 1.89–2.01 Å, 1 Hf at 2.02 Å
O ×4 at 0.4800 0.7781 0.2369; neighbours 2 Hf at 2.04 Å, 3 Li at 2.14–2.19 Å
Volume 152.8 Å³ per formula unit, formation energy -2.895 eV/atom

### Er2Ru2O7
Space group Fd-3m (No. 227), 88 atoms in the conventional cell, origin choice 2
Cell: a = 10.068 Å
Er ×16 at 0.2500 0.7500 0.0000; neighbours 8 O at 2.18–2.42 Å
Ru ×16 at 0.2500 0.2500 0.0000; neighbours 6 O at 1.99 Å
O ×8 at 0.1250 0.6250 0.1250; neighbours 4 Er at 2.18 Å
O ×48 at 0.6250 0.9121 0.6250; neighbours 2 Ru at 1.99 Å, 2 Er at 2.42 Å
Volume 127.6 Å³ per formula unit, formation energy -2.400 eV/atom
Same arrangement of atoms: Pb2Eu2O7, Tm2Mn2O7, Sm2Zr2O7, Dy2Mn2O7

### La3RuO7
Space group Cmcm (No. 63), 44 atoms in the conventional cell
Cell: a = 11.177 Å, b = 7.393 Å, c = 7.593 Å
La ×8 at 0.2806 0.3192 0.2500; neighbours 9 O at 2.31–3.29 Å
La ×4 at 0.5000 0.0000 0.5000; neighbours 8 O at 2.40–2.75 Å
Ru ×4 at 0.5000 0.5000 0.5000; neighbours 6 O at 1.95–1.99 Å
O ×4 at 0.5000 0.4188 0.2500; neighbours 2 Ru at 1.99 Å, 2 La at 2.56 Å
O ×8 at 0.8698 0.5334 0.2500; neighbours 4 La at 2.31–2.40 Å
O ×16 at 0.6236 0.6812 0.0426; neighbours 1 Ru at 1.95 Å, 4 La at 2.47–3.29 Å
Volume 156.9 Å³ per formula unit, formation energy -2.926 eV/atom

### Mg3Si4
Space group P1 (No. 1), 14 atoms in the conventional cell
Cell: a = 5.512 Å, b = 7.490 Å, c = 7.693 Å, α = 118.33 °, β = 100.84 °, γ = 96.17 °
Mg ×1 at 0.5285 0.3096 0.2248; neighbours 5 Si at 2.71–3.09 Å, 5 Mg at 2.91–3.29 Å
Mg ×1 at 0.7316 0.1345 0.8227; neighbours 7 Si at 2.77–3.07 Å, 5 Mg at 3.09–3.40 Å
Mg ×1 at 0.9690 0.3873 0.6144; neighbours 6 Si at 2.68–3.02 Å, 3 Mg at 3.15–3.32 Å
Mg ×1 at 0.3427 0.9851 0.3557; neighbours 5 Si at 2.63–2.97 Å, 4 Mg at 3.02–3.40 Å
Mg ×1 at 0.1245 0.5196 0.1862; neighbours 5 Si at 2.57–3.02 Å, 3 Mg at 2.91–3.09 Å
Mg ×1 at 0.0983 0.8721 0.9206; neighbours 7 Si at 2.66–3.11 Å, 4 Mg at 3.02–3.29 Å
Si ×1 at 0.4790 0.3765 0.6523; neighbours 3 Si at 2.36–2.50 Å, 4 Mg at 2.63–3.01 Å
Si ×1 at 0.9725 0.1848 0.2194; neighbours 1 Si at 2.43 Å, 7 Mg at 2.66–3.09 Å
Si ×1 at 0.6163 0.7420 0.4507; neighbours 2 Si at 2.37–2.39 Å, 4 Mg at 2.75–2.86 Å
Si ×1 at 0.0692 0.8393 0.5503; neighbours 3 Si at 2.39–2.52 Å, 3 Mg at 2.71–2.79 Å
Si ×1 at 0.2474 0.2060 0.8047; neighbours 2 Si at 2.44–2.50 Å, 6 Mg at 2.77–3.11 Å
Si ×1 at 0.7999 0.5997 0.9617; neighbours 2 Si at 2.36 Å, 4 Mg at 2.57–3.07 Å
Si ×1 at 0.4173 0.7066 0.6832; neighbours 4 Si at 2.37–2.52 Å, 3 Mg at 2.74–3.04 Å
Si ×1 at 0.6105 0.8902 0.0532; neighbours 3 Si at 2.37–2.44 Å, 4 Mg at 2.78–3.04 Å
Volume 133.7 Å³ per formula unit, formation energy 0.107 eV/atom

### Ba2MgFeReO6
Space group Cm (No. 8), 22 atoms in the conventional cell
Cell: a = 10.201 Å, b = 5.623 Å, c = 5.784 Å, β = 115.36 °
Ba ×2 at 0.8479 0.0000 0.6838; neighbours 9 O at 2.59–3.09 Å
Ba ×2 at 0.0861 0.0000 0.3420; neighbours 9 O at 2.58–3.08 Å
Mg ×2 at 0.1734 0.5000 0.0666; neighbours 5 O at 1.96–2.08 Å
Fe ×2 at 0.7673 0.5000 0.9568; neighbours 5 O at 1.91–2.15 Å
Re ×2 at 0.9669 0.5000 0.5100; neighbours 6 O at 2.01–2.06 Å
O ×2 at 0.8441 0.5000 0.7078; neighbours 1 Fe at 1.91 Å, 1 Re at 2.03 Å, 3 Ba at 2.58–2.82 Å
O ×2 at 0.0893 0.5000 0.3141; neighbours 1 Mg at 1.96 Å, 1 Re at 2.01 Å, 3 Ba at 2.59–2.82 Å
O ×4 at 0.8317 0.2534 0.2584; neighbours 1 Re at 2.06 Å, 1 Mg at 2.08 Å, 1 Fe at 2.10 Å, 3 Ba at 2.79–3.08 Å
O ×4 at 0.0994 0.2590 0.7684; neighbours 1 Re at 2.04 Å, 1 Mg at 2.07 Å, 1 Fe at 2.15 Å, 3 Ba at 2.81–3.09 Å
Volume 149.9 Å³ per formula unit, formation energy -2.279 eV/atom

### Gd2Ni17
Space group P6_3/mmc (No. 194), 38 atoms in the conventional cell
Cell: a = 8.265 Å, c = 7.998 Å
Gd ×2 at 0.0000 0.0000 0.7500; neighbours 18 Ni at 2.91–3.22 Å, 5 Gd at 4.00–4.77 Å
Gd ×2 at 0.3333 0.6667 0.7500; neighbours 20 Ni at 2.82–3.11 Å, 3 Gd at 4.77 Å
Ni ×12 at 0.6719 0.6276 0.7500; neighbours 10 Ni at 2.35–2.68 Å, 2 Gd at 2.91–2.97 Å
Ni ×12 at 0.1659 0.8341 0.5209; neighbours 9 Ni at 2.40–2.59 Å, 3 Gd at 3.00–3.22 Å
Ni ×6 at 0.0000 0.5000 0.5000; neighbours 10 Ni at 2.37–2.52 Å, 2 Gd at 3.11 Å
Ni ×4 at 0.3333 0.6667 0.1028; neighbours 13 Ni at 2.36–2.68 Å, 1 Gd at 2.82 Å
Volume 236.6 Å³ per formula unit, formation energy -0.178 eV/atom
Same arrangement of atoms: Nd2Ni17, Th2Ni17, Ho2Ni17, Tm2Ni17

### Co3FeO8
Space group R3m (No. 160), 36 atoms in the conventional cell
Cell: a = 5.600 Å, c = 13.824 Å
Fe ×3 at 0.0000 0.0000 0.1212; neighbours 4 O at 1.84–1.91 Å
Co ×9 at 0.1706 0.8294 0.3325; neighbours 6 O at 1.80–1.94 Å
O ×3 at 0.6667 0.3333 0.0707; neighbours 3 Co at 1.86 Å
O ×9 at 0.0291 0.5146 0.2643; neighbours 2 Co at 1.80 Å
O ×9 at 0.1759 0.8241 0.0722; neighbours 1 Fe at 1.84 Å, 2 Co at 1.89 Å
O ×3 at 0.0000 0.0000 0.2594; neighbours 1 Fe at 1.91 Å, 3 Co at 1.94 Å
Volume 125.1 Å³ per formula unit, formation energy -0.929 eV/atom

### Se
Space group P3_121 (No. 152), 3 atoms in the conventional cell
Cell: a = 4.265 Å, c = 4.973 Å
Se ×3 at 0.2313 0.0000 0.3333; neighbours 2 Se at 2.38 Å
Volume 26.1 Å³ per formula unit, formation energy 0.000 eV/atom

* * *

### K3NaSn2Si6O20
Space group P2_1 (No. 4), 64 atoms in the conventional cell
Cell: a = 6.428 Å, b = 11.291 Å, c = 12.831 Å, β = 104.00 °
K ×2 at 0.4623 0.6218 0.6348
K ×2 at 0.0396 0.3835 0.8592
K ×2 at 0.9655 0.0499 0.6567
Na ×2 at 0.5130 0.9502 0.8784
Si ×2 at 0.0609 0.0269 0.4009
Si ×2 at 0.4353 0.9736 0.0991
Si ×2 at 0.5350 0.7542 0.2376
Si ×2 at 0.9591 0.2430 0.2618
Si ×2 at 0.3225 0.8071 0.4093
Si ×2 at 0.1764 0.1960 0.0900
Sn ×2 at 0.8544 0.7835 0.4759
Sn ×2 at 0.6454 0.2164 0.0239
O ×2 at 0.8793 0.9571 0.4419
O ×2 at 0.6180 0.0428 0.0578
O ×2 at 0.0506 0.6023 0.7068
O ×2 at 0.4582 0.3945 0.7960
O ×2 at 0.7981 0.6135 0.5112
O ×2 at 0.7005 0.3881 0.9917
O ×2 at 0.5537 0.8203 0.4898
O ×2 at 0.9456 0.1812 0.0085
O ×2 at 0.5151 0.9786 0.6300
O ×2 at 0.8972 0.0131 0.8732
O ×2 at 0.1593 0.7394 0.4653
O ×2 at 0.3413 0.2653 0.0354
O ×2 at 0.7763 0.4355 0.6378
O ×2 at 0.7264 0.5665 0.8643
O ×2 at 0.7635 0.7309 0.3179
O ×2 at 0.7313 0.2716 0.1812
O ×2 at 0.3403 0.7368 0.2992
O ×2 at 0.1529 0.2632 0.1998
O ×2 at 0.9851 0.8228 0.6327
O ×2 at 0.5164 0.1702 0.8666
Volume 451.7 Å³ per formula unit, formation energy -2.462 eV/atom

### MgV6O5F19
Space group P1 (No. 1), 31 atoms in the conventional cell
Cell: a = 5.300 Å, b = 5.332 Å, c = 14.309 Å, α = 100.42 °, β = 90.07 °, γ = 91.89 °
Mg ×1 at 0.7441 0.5004 0.4850
V ×1 at 0.0438 0.9439 0.9972
V ×1 at 0.5202 0.8754 0.6934
V ×1 at 0.9226 0.6813 0.3086
V ×1 at 0.5577 0.4600 0.0049
V ×1 at 0.0063 0.3489 0.6927
V ×1 at 0.4663 0.1601 0.3055
O ×1 at 0.7749 0.9465 0.3139
O ×1 at 0.6885 0.4704 0.3245
O ×1 at 0.7988 0.3115 0.0225
O ×1 at 0.1964 0.6923 0.9801
O ×1 at 0.7259 0.1172 0.6970
F ×1 at 0.7168 0.7901 0.0138
F ×1 at 0.2711 0.8668 0.3117
F ×1 at 0.9389 0.9711 0.8848
F ×1 at 0.5586 0.7533 0.5577
F ×1 at 0.9753 0.5898 0.1883
F ×1 at 0.4209 0.8894 0.8116
F ×1 at 0.0067 0.7050 0.4390
F ×1 at 0.4449 0.5657 0.1189
F ×1 at 0.7811 0.6257 0.7069
F ×1 at 0.2774 0.5579 0.6681
F ×1 at 0.1881 0.3489 0.3112
F ×1 at 0.5527 0.4390 0.8826
F ×1 at 0.9315 0.3166 0.5621
F ×1 at 0.5238 0.1109 0.1873
F ×1 at 0.0572 0.3993 0.8112
F ×1 at 0.5033 0.2231 0.4377
F ×1 at 0.0480 0.0413 0.1199
F ×1 at 0.3137 0.1835 0.9901
F ×1 at 0.2197 0.0671 0.6674
Volume 397.5 Å³ per formula unit, formation energy -2.788 eV/atom

### Ce3Zn
Space group I4/mmm (No. 139), 8 atoms in the conventional cell
Cell: a = 4.677 Å, c = 9.641 Å
Ce ×4 at 0.0000 0.5000 0.2500
Ce ×2 at 0.0000 0.0000 0.5000
Zn ×2 at 0.5000 0.5000 0.5000
Volume 105.5 Å³ per formula unit, formation energy -0.087 eV/atom

### Li4CuP2O8
Space group Pc (No. 7), 30 atoms in the conventional cell
Cell: a = 6.172 Å, b = 4.896 Å, c = 10.449 Å, β = 91.81 °
Li ×2 at 0.0004 0.4349 0.1533
Li ×2 at 0.2670 0.9635 0.5777
Li ×2 at 0.5113 0.4397 0.1634
Li ×2 at 0.5013 0.9348 0.3409
Cu ×2 at 0.9729 0.0754 0.8394
P ×2 at 0.7544 0.0761 0.5942
P ×2 at 0.2458 0.4532 0.4059
O ×2 at 0.7515 0.0348 0.9569
O ×2 at 0.0306 0.4608 0.8350
O ×2 at 0.9730 0.0282 0.1606
O ×2 at 0.7520 0.6174 0.1005
O ×2 at 0.2448 0.8651 0.9102
O ×2 at 0.5601 0.0436 0.1636
O ×2 at 0.4341 0.5554 0.3304
O ×2 at 0.2501 0.4359 0.0436
Volume 157.8 Å³ per formula unit, formation energy -2.399 eV/atom